Relaxed crystal structures (calculated, ±1.2 kcal/mol per atom)

CaTl2Pb
Space group P4/mmm (No. 123), 4 atoms in the conventional cell
Cell: a = 4.749 Å, c = 4.858 Å
Ca ×1; neighbours 4 Pb at 3.36 Å, 8 Tl at 3.40 Å
Tl ×2; neighbours 4 Tl at 3.36 Å, 4 Pb at 3.40 Å, 4 Ca at 3.40 Å
Pb ×1; neighbours 4 Ca at 3.36 Å, 8 Tl at 3.40 Å
Volume 109.5 Å³ per formula unit, formation energy -32 kcal/mol
Same arrangement of atoms: Co2NiGa, Ni2PtGa

Mn3Sn2VP6O24
Space group P1 (No. 1), 36 atoms in the conventional cell
Cell: a = 8.396 Å, b = 8.419 Å, c = 8.669 Å, α = 61.11 °, β = 61.22 °, γ = 60.15 °
Mn ×1; neighbours 6 O at 2.07–2.40 Å
Mn ×1; neighbours 6 O at 1.80–1.93 Å
Mn ×1; neighbours 6 O at 2.10–2.44 Å
V ×1; neighbours 6 O at 1.78–1.98 Å
Sn ×1; neighbours 6 O at 2.42–2.60 Å
Sn ×1; neighbours 6 O at 2.06 Å
P ×1; neighbours 4 O at 1.50–1.56 Å
P ×1; neighbours 4 O at 1.49–1.55 Å
P ×1; neighbours 4 O at 1.50–1.56 Å
P ×1; neighbours 4 O at 1.50–1.56 Å
P ×1; neighbours 4 O at 1.50–1.56 Å
P ×1; neighbours 4 O at 1.49–1.56 Å
O ×1; neighbours 1 P at 1.49 Å, 1 Mn at 2.10 Å
O ×1; neighbours 1 P at 1.50 Å, 1 Mn at 2.10 Å
O ×1; neighbours 1 P at 1.50 Å, 1 Mn at 2.10 Å
O ×1; neighbours 1 P at 1.56 Å, 1 Mn at 1.92 Å, 1 Sn at 2.43 Å
O ×1; neighbours 1 P at 1.50 Å, 1 V at 1.85 Å
O ×1; neighbours 1 P at 1.56 Å, 1 Sn at 2.06 Å, 1 Mn at 2.35 Å
O ×1; neighbours 1 P at 1.54 Å, 1 Mn at 1.93 Å, 1 Sn at 2.52 Å
O ×1; neighbours 1 P at 1.55 Å, 1 Sn at 2.07 Å, 1 Mn at 2.40 Å
O ×1; neighbours 1 P at 1.52 Å, 1 Mn at 1.81 Å
O ×1; neighbours 1 P at 1.56 Å, 1 Sn at 2.07 Å, 1 Mn at 2.34 Å
O ×1; neighbours 1 P at 1.55 Å, 1 V at 1.91 Å, 1 Sn at 2.60 Å
O ×1; neighbours 1 P at 1.52 Å, 1 Mn at 1.81 Å
O ×1; neighbours 1 P at 1.54 Å, 1 V at 1.78 Å
O ×1; neighbours 1 P at 1.56 Å, 1 Mn at 1.92 Å, 1 Sn at 2.42 Å
O ×1; neighbours 1 P at 1.56 Å, 1 Sn at 2.06 Å, 1 Mn at 2.44 Å
O ×1; neighbours 1 P at 1.50 Å, 1 V at 1.86 Å
O ×1; neighbours 1 P at 1.56 Å, 1 Sn at 2.06 Å, 1 Mn at 2.41 Å
O ×1; neighbours 1 P at 1.54 Å, 1 V at 1.98 Å, 1 Sn at 2.48 Å
O ×1; neighbours 1 P at 1.56 Å, 1 Sn at 2.06 Å, 1 Mn at 2.39 Å
O ×1; neighbours 1 P at 1.52 Å, 1 Mn at 1.80 Å
O ×1; neighbours 1 P at 1.55 Å, 1 V at 1.95 Å, 1 Sn at 2.54 Å
O ×1; neighbours 1 P at 1.49 Å, 1 Mn at 2.07 Å
O ×1; neighbours 1 P at 1.50 Å, 1 Mn at 2.07 Å
O ×1; neighbours 1 P at 1.50 Å, 1 Mn at 2.07 Å
Volume 441.3 Å³ per formula unit, formation energy -1911 kcal/mol

ScNi2Ga
Space group Fm-3m (No. 225), 16 atoms in the conventional cell
Cell: a = 6.012 Å
Sc ×4; neighbours 8 Ni at 2.60 Å, 6 Ga at 3.01 Å
Ga ×4; neighbours 8 Ni at 2.60 Å, 6 Sc at 3.01 Å
Ni ×8; neighbours 4 Ga at 2.60 Å, 4 Sc at 2.60 Å, 6 Ni at 3.01 Å
Volume 54.3 Å³ per formula unit, formation energy -57 kcal/mol
Same arrangement of atoms: Tm2RuAu, LiIr2Ga, Yb2IrCu, ZrAu2Zn

MoWTe2SeS
Space group P3m1 (No. 156), 12 atoms in the conventional cell
Cell: a = 3.357 Å, c = 36.102 Å
Te ×1; neighbours 3 W at 2.69 Å
Te ×1; neighbours 3 Mo at 2.69 Å
Te ×1; neighbours 3 W at 2.69 Å
Te ×1; neighbours 3 Mo at 2.69 Å
Mo ×1; neighbours 6 S at 2.45 Å
Mo ×1; neighbours 6 Te at 2.69 Å, 6 Mo at 3.36 Å
W ×1; neighbours 6 Se at 2.54 Å
W ×1; neighbours 6 Te at 2.69 Å, 6 W at 3.36 Å
Se ×1; neighbours 3 W at 2.54 Å
Se ×1; neighbours 3 W at 2.54 Å
S ×1; neighbours 3 Mo at 2.45 Å
S ×1; neighbours 3 Mo at 2.45 Å
Volume 176.1 Å³ per formula unit, formation energy -60 kcal/mol

TbIrGe
Space group Pnma (No. 62), 12 atoms in the conventional cell
Cell: a = 6.878 Å, b = 4.269 Å, c = 7.544 Å
Tb ×4; neighbours 6 Ge at 2.96–3.48 Å, 6 Ir at 3.03–3.29 Å, 6 Tb at 3.56–4.27 Å
Ge ×4; neighbours 4 Ir at 2.53–2.61 Å, 6 Tb at 2.96–3.48 Å
Ir ×4; neighbours 4 Ge at 2.53–2.61 Å, 6 Tb at 3.03–3.29 Å, 2 Ir at 3.21 Å
Volume 55.4 Å³ per formula unit, formation energy -68 kcal/mol

LaTiTaO6
Space group C2 (No. 5), 36 atoms in the conventional cell
Cell: a = 11.151 Å, b = 8.808 Å, c = 5.259 Å, β = 115.27 °
La ×2; neighbours 8 O at 2.44–2.73 Å
La ×2; neighbours 8 O at 2.41–2.74 Å
Ta ×4; neighbours 6 O at 1.91–2.04 Å
Ti ×4; neighbours 6 O at 1.87–2.01 Å
O ×4; neighbours 1 Ti at 1.87 Å, 1 Ta at 2.04 Å, 1 La at 2.44 Å
O ×4; neighbours 1 Ta at 1.91 Å, 1 Ti at 2.01 Å, 1 La at 2.41 Å
O ×4; neighbours 1 Ti at 2.00 Å, 1 Ta at 2.01 Å, 2 La at 2.44–2.74 Å
O ×4; neighbours 1 Ti at 1.99 Å, 1 Ta at 2.02 Å, 2 La at 2.44–2.73 Å
O ×4; neighbours 1 Ti at 1.95 Å, 1 Ta at 1.96 Å, 1 La at 2.59 Å
O ×4; neighbours 1 Ti at 1.95 Å, 1 Ta at 1.96 Å, 1 La at 2.60 Å
Volume 116.8 Å³ per formula unit, formation energy -717 kcal/mol